Crystal structures (computed, ±1.2 kcal/mol per atom)

Li4MoO5
Space group P1 (No. 1), 20 atoms in the conventional cell
Cell: a = 5.442 Å, b = 5.667 Å, c = 6.826 Å, α = 85.50 °, β = 85.85 °, γ = 87.87 °
Li ×1 at 0.7045 0.1916 0.7430; neighbours 4 O at 1.93–1.96 Å
Li ×1 at 0.2975 0.8090 0.2547; neighbours 4 O at 1.90–1.97 Å
Li ×1 at 0.0111 0.4837 0.5158; neighbours 6 O at 2.02–2.37 Å
Li ×1 at 0.9659 0.5550 0.0859; neighbours 4 O at 1.96–2.06 Å
Li ×1 at 0.4053 0.3836 0.1674; neighbours 5 O at 2.03–2.08 Å
Li ×1 at 0.5937 0.6144 0.8203; neighbours 5 O at 2.00–2.07 Å
Li ×1 at 0.6353 0.7797 0.4752; neighbours 5 O at 1.88–2.04 Å
Li ×1 at 0.3788 0.2101 0.5149; neighbours 5 O at 1.89–2.05 Å
Mo ×1 at 0.8371 0.0956 0.1752; neighbours 4 O at 1.77–1.87 Å
Mo ×1 at 0.1632 0.9017 0.8077; neighbours 4 O at 1.75–1.90 Å
O ×1 at 0.0534 0.2785 0.2644; neighbours 1 Mo at 1.77 Å, 3 Li at 1.97–2.14 Å
O ×1 at 0.9499 0.7119 0.7285; neighbours 1 Mo at 1.75 Å, 2 Li at 2.02–2.07 Å
O ×1 at 0.0586 0.1835 0.6926; neighbours 1 Mo at 1.81 Å, 3 Li at 1.93–2.05 Å
O ×1 at 0.9349 0.7989 0.2768; neighbours 1 Mo at 1.84 Å, 4 Li at 1.97–2.37 Å
O ×1 at 0.2888 0.6850 0.0052; neighbours 4 Li at 1.90–2.07 Å, 1 Mo at 1.90 Å
O ×1 at 0.7185 0.3277 0.9921; neighbours 1 Mo at 1.87 Å, 4 Li at 1.93–2.06 Å
O ×1 at 0.5241 0.0540 0.2865; neighbours 1 Mo at 1.83 Å, 4 Li at 1.93–2.08 Å
O ×1 at 0.4803 0.9418 0.7004; neighbours 1 Mo at 1.84 Å, 4 Li at 1.96–2.06 Å
O ×1 at 0.5988 0.4595 0.5659; neighbours 1 O at 1.52 Å, 5 Li at 1.88–2.25 Å
O ×1 at 0.4001 0.5347 0.4273; neighbours 1 O at 1.52 Å, 5 Li at 1.89–2.18 Å
Volume 104.6 Å³ per formula unit, formation energy -453 kcal/mol

NaPb2IO6
Space group Fm-3m (No. 225), 40 atoms in the conventional cell
Cell: a = 8.103 Å
Na ×4 at 0.0000 0.5000 0.0000; neighbours 6 O at 2.19 Å
Pb ×8 at 0.7500 0.2500 0.2500; neighbours 12 O at 2.87 Å
I ×4 at 0.0000 0.0000 0.0000; neighbours 6 O at 1.86 Å
O ×24 at 0.0000 0.5000 0.2702; neighbours 1 I at 1.86 Å, 1 Na at 2.19 Å, 4 Pb at 2.87 Å
Volume 133.0 Å³ per formula unit, formation energy -229 kcal/mol
Same arrangement of atoms: Ba2CoReO6, TlBa2SbO6, Ba2ErUO6, NaBa2OsO6

LuPd2Si2
Space group I4/mmm (No. 139), 10 atoms in the conventional cell
Cell: a = 4.052 Å, c = 9.904 Å
Lu ×2 at 0.0000 0.0000 0.0000; neighbours 8 Si at 3.08 Å, 8 Pd at 3.20 Å, 4 Lu at 4.05 Å
Si ×4 at 0.0000 0.0000 0.6150; neighbours 1 Si at 2.28 Å, 4 Pd at 2.43 Å, 4 Lu at 3.08 Å
Pd ×4 at 0.0000 0.5000 0.7500; neighbours 4 Si at 2.43 Å, 4 Pd at 2.86 Å, 4 Lu at 3.20 Å
Volume 81.3 Å³ per formula unit, formation energy -106 kcal/mol
Same arrangement of atoms: YbPt2Si2, EuAg2Ge2, BaMg2Ge2, YbPd2Si2

Nb4N3
Space group C2/m (No. 12), 14 atoms in the conventional cell
Cell: a = 11.818 Å, b = 3.044 Å, c = 4.612 Å, β = 94.10 °
Nb ×4 at 0.3326 0.0000 0.2571; neighbours 5 N at 2.20–2.42 Å
Nb ×4 at 0.4303 0.5000 0.7558; neighbours 4 N at 2.13–2.15 Å, 1 Nb at 2.69 Å
N ×4 at 0.1980 0.5000 0.2292; neighbours 6 Nb at 2.15–2.42 Å
N ×2 at 0.5000 0.0000 0.5000; neighbours 6 Nb at 2.13–2.20 Å
Volume 82.8 Å³ per formula unit, formation energy -166 kcal/mol

Sc2TiTl
Space group Amm2 (No. 38), 8 atoms in the conventional cell
Cell: a = 4.719 Å, b = 3.266 Å, c = 11.438 Å
Sc ×2 at 0.0000 0.0000 0.9565; neighbours 3 Ti at 2.97–3.20 Å, 4 Tl at 3.09 Å, 6 Sc at 3.27–3.44 Å
Sc ×2 at 0.5000 0.5000 0.7911; neighbours 3 Tl at 3.03–3.14 Å, 4 Ti at 3.07 Å, 6 Sc at 3.27–3.44 Å
Ti ×2 at 0.0000 0.0000 0.6967; neighbours 2 Tl at 2.85 Å, 7 Sc at 2.97–3.20 Å, 2 Ti at 3.27 Å
Tl ×2 at 0.5000 0.5000 0.0563; neighbours 2 Ti at 2.85 Å, 7 Sc at 3.03–3.14 Å, 2 Tl at 3.27 Å
Volume 88.1 Å³ per formula unit, formation energy -12 kcal/mol

Rb2NiSi5O12
Space group Pbca (No. 61), 160 atoms in the conventional cell
Cell: a = 13.104 Å, b = 13.708 Å, c = 13.233 Å
Rb ×8 at 0.1400 0.6465 0.8376; neighbours 11 O at 2.82–3.74 Å
Rb ×8 at 0.3907 0.9057 0.5982; neighbours 11 O at 2.93–3.68 Å
Si ×8 at 0.1081 0.1742 0.4007; neighbours 4 O at 1.61 Å
Si ×8 at 0.6150 0.6166 0.3817; neighbours 4 O at 1.58–1.64 Å
Si ×8 at 0.6437 0.0983 0.8930; neighbours 4 O at 1.58–1.64 Å
Si ×8 at 0.9134 0.8817 0.1709; neighbours 4 O at 1.57–1.64 Å
Si ×8 at 0.8108 0.4186 0.6584; neighbours 4 O at 1.58–1.63 Å
Ni ×8 at 0.3687 0.3286 0.0525; neighbours 4 O at 1.93–1.96 Å
O ×8 at 0.4996 0.8508 0.8479; neighbours 2 Si at 1.61–1.64 Å, 1 Rb at 3.68 Å
O ×8 at 0.1083 0.9910 0.5675; neighbours 2 Si at 1.62 Å, 1 Rb at 3.60 Å
O ×8 at 0.4008 0.6753 0.5226; neighbours 2 Si at 1.62–1.64 Å, 2 Rb at 3.32–3.66 Å
O ×8 at 0.7377 0.8947 0.3733; neighbours 1 Si at 1.58 Å, 1 Ni at 1.93 Å, 2 Rb at 3.12–3.23 Å
O ×8 at 0.6443 0.2191 0.6365; neighbours 2 Si at 1.61–1.64 Å, 2 Rb at 3.02–3.57 Å
O ×8 at 0.3204 0.1069 0.2225; neighbours 2 Si at 1.62 Å, 2 Rb at 3.22–3.74 Å
O ×8 at 0.9817 0.3998 0.3838; neighbours 1 Si at 1.57 Å, 1 Ni at 1.96 Å, 3 Rb at 2.93–3.40 Å
O ×8 at 0.6708 0.4647 0.1425; neighbours 2 Si at 1.63 Å, 2 Rb at 2.92–3.38 Å
O ×8 at 0.8829 0.1470 0.0914; neighbours 1 Si at 1.58 Å, 1 Ni at 1.94 Å, 2 Rb at 3.00–3.06 Å
O ×8 at 0.1889 0.4069 0.8649; neighbours 2 Si at 1.61–1.63 Å, 2 Rb at 3.36–3.68 Å
O ×8 at 0.1672 0.6913 0.0439; neighbours 1 Si at 1.58 Å, 1 Ni at 1.94 Å, 2 Rb at 2.82–3.29 Å
O ×8 at 0.9254 0.6226 0.7931; neighbours 2 Si at 1.63 Å, 1 Rb at 2.89 Å
Volume 297.1 Å³ per formula unit, formation energy -1317 kcal/mol

WO3
Space group R3m (No. 160), 12 atoms in the conventional cell
Cell: a = 5.383 Å, c = 6.658 Å
W ×3 at 0.0000 0.0000 0.9690; neighbours 6 O at 1.78–2.07 Å
O ×9 at 0.8345 0.1655 0.1764; neighbours 2 W at 1.78–2.07 Å
Volume 55.7 Å³ per formula unit, formation energy -202 kcal/mol

Rb5FeO4
Space group P2_1/c (No. 14), 40 atoms in the conventional cell
Cell: a = 10.817 Å, b = 11.703 Å, c = 6.912 Å, β = 97.29 °
Rb ×4 at 0.9859 0.0907 0.2238; neighbours 5 O at 2.74–3.71 Å
Rb ×4 at 0.8506 0.8293 0.1777; neighbours 4 O at 2.70–2.84 Å
Rb ×4 at 0.7597 0.2967 0.9827; neighbours 6 O at 2.81–3.22 Å
Rb ×4 at 0.6318 0.9291 0.4448; neighbours 4 O at 2.72–2.90 Å
Rb ×4 at 0.4941 0.1408 0.0774; neighbours 6 O at 2.79–3.45 Å
Fe ×4 at 0.7467 0.4670 0.3742; neighbours 4 O at 1.90–1.92 Å
O ×4 at 0.8950 0.3878 0.3259; neighbours 1 Fe at 1.92 Å, 6 Rb at 2.74–3.71 Å
O ×4 at 0.7565 0.6249 0.3044; neighbours 1 Fe at 1.92 Å, 5 Rb at 2.70–2.93 Å
O ×4 at 0.7306 0.0416 0.1451; neighbours 1 Fe at 1.90 Å, 7 Rb at 2.78–3.45 Å
O ×4 at 0.6046 0.3961 0.2334; neighbours 1 Fe at 1.90 Å, 7 Rb at 2.72–3.38 Å
Volume 217.0 Å³ per formula unit, formation energy -343 kcal/mol